Crystal structures (computed, ±5 kJ/mol per atom)

LiTiPd2
Space group Fm-3m (No. 225), 16 atoms in the conventional cell
Cell: a = 6.101 Å
Li ×4 at 0.0000 0.0000 0.5000; neighbours 8 Pd at 2.64 Å, 6 Ti at 3.05 Å
Ti ×4 at 0.5000 0.0000 0.5000; neighbours 8 Pd at 2.64 Å, 6 Li at 3.05 Å
Pd ×8 at 0.2500 0.7500 0.7500; neighbours 4 Ti at 2.64 Å, 4 Li at 2.64 Å, 6 Pd at 3.05 Å
Volume 56.8 Å³ per formula unit, formation energy -192 kJ/mol
Same arrangement of atoms: LuAg2Al, Sc2TcAg, OsIrAl2, HfRu2Ge

LiPdTl2
Space group Imm2 (No. 44), 8 atoms in the conventional cell
Cell: a = 3.624 Å, b = 7.759 Å, c = 5.768 Å
Li ×2 at 0.0000 0.5000 0.7319; neighbours 2 Pd at 2.63 Å, 6 Tl at 2.88–3.09 Å
Tl ×4 at 0.5000 0.2136 0.6831; neighbours 3 Pd at 2.75 Å, 3 Li at 2.88–3.09 Å, 7 Tl at 3.32–3.62 Å
Pd ×2 at 0.5000 0.5000 0.4016; neighbours 2 Li at 2.63 Å, 6 Tl at 2.75 Å
Volume 81.1 Å³ per formula unit, formation energy -98 kJ/mol

LiPdTl2
Space group Fm-3m (No. 225), 16 atoms in the conventional cell
Cell: a = 6.651 Å
Li ×4 at 0.5000 0.5000 0.0000; neighbours 8 Tl at 2.88 Å, 6 Pd at 3.33 Å
Tl ×8 at 0.7500 0.7500 0.7500; neighbours 4 Pd at 2.88 Å, 4 Li at 2.88 Å, 6 Tl at 3.33 Å
Pd ×4 at 0.0000 0.5000 0.0000; neighbours 8 Tl at 2.88 Å, 6 Li at 3.33 Å
Volume 73.6 Å³ per formula unit, formation energy -127 kJ/mol
Same arrangement of atoms: TiNbRu2, Ta2CrOs, Er2RuRh, Fe2NiGa

Li2PdTl
Space group Fm-3m (No. 225), 16 atoms in the conventional cell
Cell: a = 6.198 Å
Li ×8 at 0.2500 0.7500 0.7500; neighbours 4 Tl at 2.68 Å, 4 Pd at 2.68 Å, 6 Li at 3.10 Å
Tl ×4 at 0.0000 0.0000 0.0000; neighbours 8 Li at 2.68 Å, 6 Pd at 3.10 Å
Pd ×4 at 0.5000 0.5000 0.5000; neighbours 8 Li at 2.68 Å, 6 Tl at 3.10 Å
Volume 59.5 Å³ per formula unit, formation energy -146 kJ/mol
Same arrangement of atoms: Sc2TcHg, Ti2MnRe, CrRu2Sn, Hf2RuRh

LiYPd2
Space group P4/mmm (No. 123), 4 atoms in the conventional cell
Cell: a = 4.269 Å, c = 3.765 Å
Li ×1 at 0.5000 0.5000 0.5000; neighbours 8 Pd at 2.85 Å, 4 Y at 3.02 Å
Y ×1 at 0.0000 0.0000 0.5000; neighbours 8 Pd at 2.85 Å, 4 Li at 3.02 Å, 6 Y at 3.77–4.27 Å
Pd ×2 at 0.0000 0.5000 0.0000; neighbours 4 Li at 2.85 Å, 4 Y at 2.85 Å, 4 Pd at 3.02 Å
Volume 68.6 Å³ per formula unit, formation energy -256 kJ/mol

LiY2Pd
Space group P4/mmm (No. 123), 4 atoms in the conventional cell
Cell: a = 4.948 Å, c = 3.603 Å
Li ×1 at 0.0000 0.0000 0.0000; neighbours 8 Y at 3.06 Å
Y ×2 at 0.0000 0.5000 0.5000; neighbours 4 Pd at 3.06 Å, 4 Li at 3.06 Å, 6 Y at 3.50–3.60 Å
Pd ×1 at 0.5000 0.5000 0.0000; neighbours 8 Y at 3.06 Å
Volume 88.2 Å³ per formula unit, formation energy -150 kJ/mol
Same arrangement of atoms: Ca2ZnCd, Y2CdHg, Sc2ZnHg

LiYPd2
Space group Fm-3m (No. 225), 16 atoms in the conventional cell
Cell: a = 6.570 Å
Li ×4 at 0.0000 0.5000 0.0000; neighbours 8 Pd at 2.84 Å, 6 Y at 3.29 Å
Y ×4 at 0.0000 0.0000 0.0000; neighbours 8 Pd at 2.84 Å, 6 Li at 3.29 Å, 12 Y at 4.65 Å
Pd ×8 at 0.7500 0.7500 0.2500; neighbours 4 Y at 2.84 Å, 4 Li at 2.84 Å, 6 Pd at 3.29 Å
Volume 70.9 Å³ per formula unit, formation energy -251 kJ/mol
Same arrangement of atoms: PaTc2Ge, ErNbRu2, MgHoRh2, TbRh2In

LiYbPd2
Space group Fm-3m (No. 225), 16 atoms in the conventional cell
Cell: a = 6.492 Å
Li ×4 at 0.5000 0.5000 0.5000; neighbours 8 Pd at 2.81 Å, 6 Yb at 3.25 Å
Yb ×4 at 0.5000 0.5000 0.0000; neighbours 8 Pd at 2.81 Å, 6 Li at 3.25 Å, 12 Yb at 4.59 Å
Pd ×8 at 0.2500 0.2500 0.2500; neighbours 4 Yb at 2.81 Å, 4 Li at 2.81 Å, 6 Pd at 3.25 Å
Volume 68.4 Å³ per formula unit, formation energy -209 kJ/mol
Same arrangement of atoms: HoZrRu2, DyAg2Al, LuUTc2, YTaRu2